Crystal structures (computed, ±3 kJ/mol per atom)

Na3AlTiSiP2O12
Space group Cc (No. 9), 80 atoms in the conventional cell
Cell: a = 14.950 Å, b = 8.621 Å, c = 8.716 Å, β = 125.06 °
Na ×4; neighbours 6 O at 2.25–2.69 Å
Na ×4; neighbours 8 O at 2.29–2.76 Å
Na ×4; neighbours 8 O at 2.31–2.99 Å
Ti ×4; neighbours 6 O at 1.85–2.08 Å
Al ×4; neighbours 6 O at 1.77–2.18 Å
Si ×4; neighbours 4 O at 1.59–1.65 Å
P ×4; neighbours 4 O at 1.52–1.54 Å
P ×4; neighbours 4 O at 1.52–1.55 Å
O ×4; neighbours 1 Si at 1.60 Å, 1 Al at 1.82 Å, 2 Na at 2.25–2.29 Å
O ×4; neighbours 1 P at 1.55 Å, 1 Ti at 2.08 Å, 3 Na at 2.38–2.69 Å
O ×4; neighbours 1 P at 1.54 Å, 1 Ti at 1.85 Å, 1 Na at 2.99 Å
O ×4; neighbours 1 P at 1.52 Å, 1 Al at 1.92 Å, 1 Na at 2.34 Å
O ×4; neighbours 1 P at 1.52 Å, 1 Al at 1.94 Å, 2 Na at 2.40–2.46 Å
O ×4; neighbours 1 Si at 1.63 Å, 1 Ti at 1.91 Å, 2 Na at 2.31–2.48 Å
O ×4; neighbours 1 P at 1.55 Å, 1 Ti at 1.93 Å, 2 Na at 2.76–2.84 Å
O ×4; neighbours 1 Si at 1.59 Å, 1 Al at 1.77 Å, 1 Na at 2.70 Å
O ×4; neighbours 1 P at 1.52 Å, 1 Al at 1.92 Å, 1 Na at 2.47 Å
O ×4; neighbours 1 Si at 1.65 Å, 1 Ti at 1.87 Å, 2 Na at 2.39–2.79 Å
O ×4; neighbours 1 P at 1.53 Å, 1 Al at 2.18 Å, 3 Na at 2.33–2.49 Å
O ×4; neighbours 1 P at 1.53 Å, 1 Ti at 2.02 Å, 2 Na at 2.30–2.47 Å
Volume 229.9 Å³ per formula unit, formation energy −5513 kJ/mol

Na3VS3O12
Space group P-1 (No. 2), 38 atoms in the conventional cell
Cell: a = 8.096 Å, b = 8.295 Å, c = 8.371 Å, α = 106.92 °, β = 107.83 °, γ = 107.64 °
Na ×2; neighbours 8 O at 2.28–2.84 Å
Na ×2; neighbours 7 O at 2.26–2.91 Å
Na ×2; neighbours 7 O at 2.31–2.72 Å
V ×1; neighbours 6 O at 1.97–2.04 Å
V ×1; neighbours 6 O at 1.95–2.00 Å
S ×2; neighbours 4 O at 1.44–1.50 Å
S ×2; neighbours 4 O at 1.44–1.50 Å
S ×2; neighbours 4 O at 1.45–1.49 Å
O ×2; neighbours 1 S at 1.49 Å, 1 V at 1.95 Å, 1 Na at 2.91 Å
O ×2; neighbours 1 S at 1.49 Å, 1 V at 1.98 Å, 1 Na at 2.72 Å
O ×2; neighbours 1 S at 1.49 Å, 1 V at 2.00 Å, 1 Na at 2.79 Å
O ×2; neighbours 1 S at 1.44 Å, 2 Na at 2.46 Å
O ×2; neighbours 1 S at 1.44 Å, 2 Na at 2.49–2.51 Å
O ×2; neighbours 1 S at 1.45 Å, 2 Na at 2.34–2.47 Å
O ×2; neighbours 1 S at 1.46 Å, 3 Na at 2.31–2.71 Å
O ×2; neighbours 1 S at 1.46 Å, 3 Na at 2.28–2.68 Å
O ×2; neighbours 1 S at 1.46 Å, 3 Na at 2.26–2.62 Å
O ×2; neighbours 1 S at 1.50 Å, 1 V at 2.04 Å, 2 Na at 2.80–2.84 Å
O ×2; neighbours 1 S at 1.50 Å, 1 V at 1.97 Å, 1 Na at 2.58 Å
O ×2; neighbours 1 S at 1.49 Å, 1 V at 2.00 Å, 1 Na at 2.67 Å
Volume 231.1 Å³ per formula unit, formation energy −3667 kJ/mol

---

Average voltages against Li, lowest structures at 0 K

composition without Li  step                              Li per unit of it  voltage against Li metal (V)  ± (V)
Na5Fe6Si12O36           Na5Fe6Si12O36 to Na5LiFe6Si12O36  0 to 1             5.61                          0.4
Na5Mn2C2P2O14           Na5Mn2C2P2O14 to Na5LiMn2C2P2O14  0 to 1             3.54                          0.2
Na5Mn2O8                Na5Mn2O8 to Na5LiMn2O8            0 to 1             4.02                          0.16

---

Polymorphs of Na2O2 (±0.6 kcal/mol)

1) Pbcm, 53.4 Å³ per formula unit, relative energy 46.1 kcal/mol; a = 3.139 Å, b = 5.445 Å, c = 6.248 Å
   Na (0.253, 0.250, 0.000): 6 O at 2.39 Å
   O (0.754, 0.417, 0.250): 6 Na at 2.39 Å

2) Pm-3m, 46.2 Å³ per formula unit, relative energy 47.2 kcal/mol; a = 2.848 Å
   Na (0.500, 0.500, 0.500): 8 O at 2.47 Å
   O (0.000, 0.000, 0.000): 8 Na at 2.47 Å

3) R-3m, 54.1 Å³ per formula unit, relative energy 44.7 kcal/mol; a = 3.621 Å, c = 7.141 Å
   Na (0.000, 0.000, 0.500): 6 O at 2.41 Å
   O (0.333, 0.667, 0.667): 6 Na at 2.41 Å

4) Cmcm, 48.5 Å³ per formula unit, relative energy 42.1 kcal/mol; a = 3.322 Å, b = 8.532 Å, c = 3.425 Å
   Na (0.000, 0.877, 0.250): 7 O at 2.40–2.49 Å
   O (0.000, 0.594, 0.250): 7 Na at 2.40–2.49 Å

5) P-62m, 48.5 Å³ per formula unit, relative energy 0.0 kcal/mol; a = 6.151 Å, c = 4.436 Å
   Na (0.000, 0.700, 0.000): 6 O at 2.29–2.35 Å
   Na (0.000, 0.365, 0.500): 6 O at 2.37–2.43 Å
   O (0.667, 0.333, 0.826): 1 O at 1.55 Å, 6 Na at 2.29–2.43 Å
   O (0.000, 0.000, 0.328): 1 O at 1.53 Å, 6 Na at 2.35–2.37 Å

---

Reaction energies between solids at 0 K

7 Na2O + 2 CuO → Na14Cu2O9
Formation energies (kJ/mol): Na2O -414.0; CuO -155.3; Na14Cu2O9 -3186.6.
ΔE = 1×(-3186.6) − 7×(-414.0) − 2×(-155.3) ≈ 22 ± 40 kJ/mol

Si3N4 + Ca3N2 → 3 CaSiN2
Formation energies (kJ/mol): Si3N4 -844.4; Ca3N2 -406.8; CaSiN2 -528.7.
ΔE = 3×(-528.7) − 1×(-844.4) − 1×(-406.8) ≈ -335 ± 40 kJ/mol

BaO + 3 TeO2 → BaTe3O7
Formation energies (kJ/mol): BaO -553; TeO2 -325; BaTe3O7 -1738.
ΔE = 1×(-1738) − 1×(-553) − 3×(-325) = -210 ± 30 kJ/mol

TaCl5 + CsCl → CsTaCl6
Formation energies (kJ/mol): TaCl5 -873; CsCl -444; CsTaCl6 -1390.
ΔE = 1×(-1390) − 1×(-873) − 1×(-444) = -73 ± 6 kJ/mol

---

Na2O + 5 Sb2O3 → 2 NaSb5O8
Formation energies (eV): Na2O -4.291; Sb2O3 -7.408; NaSb5O8 -21.739.
ΔE = 2×(-21.739) − 1×(-4.291) − 5×(-7.408) ≈ -2.15 ± 0.5 eV

CuF2 + CdF2 → CdCuF4
Formation energies (eV): CuF2 -5.60; CdF2 -7.31; CdCuF4 -12.97.
ΔE = 1×(-12.97) − 1×(-5.60) − 1×(-7.31) = -0.06 ± 0.04 eV

3 PbO + H2O → Pb3H2O4
Formation energies (eV): PbO -2.25; H2O -3.35; Pb3H2O4 -10.03.
ΔE = 1×(-10.03) − 3×(-2.25) − 1×(-3.35) = 0.07 ± 0.3 eV

In2S3 + 3 La2S3 → 2 La3InS6
Formation energies (eV): In2S3 -3.708; La2S3 -12.452; La3InS6 -20.747.
ΔE = 2×(-20.747) − 1×(-3.708) − 3×(-12.452) ≈ -0.43 ± 0.5 eV

2 MgO + H2O → Mg2H2O3
Formation energies (eV): MgO -6.2569; H2O -3.3487; Mg2H2O3 -15.9679.
ΔE = 1×(-15.9679) − 2×(-6.2569) − 1×(-3.3487) ≈ -0.11 ± 0.2 eV

Sm2Te3 + Na2Te → 2 NaSmTe2
Formation energies (eV): Sm2Te3 -8.4094; Na2Te -3.3318; NaSmTe2 -6.2032.
ΔE = 2×(-6.2032) − 1×(-8.4094) − 1×(-3.3318) ≈ -0.67 ± 0.2 eV

Ta2O5 + 3 Sm2O3 → 2 Sm3TaO7
Formation energies (eV): Ta2O5 -21.48; Sm2O3 -18.84; Sm3TaO7 -40.46.
ΔE = 2×(-40.46) − 1×(-21.48) − 3×(-18.84) = -2.92 ± 0.4 eV

2 Si3N4 + 3 CeN → Ce3Si6N11
Formation energies (eV): Si3N4 -8.75; CeN -3.19; Ce3Si6N11 -29.25.
ΔE = 1×(-29.25) − 2×(-8.75) − 3×(-3.19) = -2.18 ± 0.7 eV

Tl2O3 + Sb2O3 → 2 TlSbO3
Formation energies (eV): Tl2O3 -4.239; Sb2O3 -7.408; TlSbO3 -7.095.
ΔE = 2×(-7.095) − 1×(-4.239) − 1×(-7.408) ≈ -2.54 ± 0.17 eV

Rb2Se + La2Se3 → 2 RbLaSe2
Formation energies (eV): Rb2Se -3.75; La2Se3 -11.52; RbLaSe2 -8.21.
ΔE = 2×(-8.21) − 1×(-3.75) − 1×(-11.52) = -1.15 ± 0.2 eV

---

3 Na2O + 2 LuF3 ⟶ 6 NaF + Lu2O3
Formation energies (kcal/mol): Na2O -98.9; LuF3 -402.3; NaF -137.7; Lu2O3 -458.3.
ΔE = 6×(-137.7) + 1×(-458.3) − 3×(-98.9) − 2×(-402.3) ≈ -183 ± 7 kcal/mol

3 Li2S + Zn3N2 ⟶ 2 Li3N + 3 ZnS
Formation energies (kcal/mol): Li2S -106.9; Zn3N2 -5.5; Li3N -40.1; ZnS -48.3.
ΔE = 2×(-40.1) + 3×(-48.3) − 3×(-106.9) − 1×(-5.5) ≈ 101 ± 11 kcal/mol

Rb2Te + BaO ⟶ Rb2O + BaTe
Formation energies (kcal/mol): Rb2Te -81; BaO -132; Rb2O -77; BaTe -97.
ΔE = 1×(-77) + 1×(-97) − 1×(-81) − 1×(-132) = 39 ± 3 kcal/mol

3 Cs2O + La2Te3 ⟶ 3 Cs2Te + La2O3
Formation energies (kcal/mol): Cs2O -81.1; La2Te3 -210.9; Cs2Te -84.7; La2O3 -428.3.
ΔE = 3×(-84.7) + 1×(-428.3) − 3×(-81.1) − 1×(-210.9) ≈ -228 ± 10 kcal/mol